Crystal structure (calculated, machine-learned potential, ±5 kJ/mol per atom)

### Mg6YC
Space group P1 (No. 1), 8 atoms in the conventional cell
Cell: a = 5.493 Å, b = 6.027 Å, c = 6.027 Å, α = 91.07 °, β = 114.10 °, γ = 100.21 °
Y ×1 at 0.9958 0.3037 0.6076; neighbours 1 C at 2.31 Å, 13 Mg at 3.18–3.80 Å
Mg ×1 at 0.8194 0.7769 0.4211; neighbours 1 C at 2.17 Å, 8 Mg at 2.97–3.33 Å, 2 Y at 3.19–3.25 Å
Mg ×1 at 0.4088 0.9683 0.5372; neighbours 1 C at 2.17 Å, 7 Mg at 2.99–3.25 Å, 2 Y at 3.35–3.43 Å
Mg ×1 at 0.8091 0.1195 0.0533; neighbours 1 C at 2.18 Å, 8 Mg at 2.99–3.39 Å, 2 Y at 3.18–3.39 Å
Mg ×1 at 0.4027 0.3503 0.2232; neighbours 1 C at 2.23 Å, 7 Mg at 2.97–3.38 Å, 3 Y at 3.20–3.80 Å
Mg ×1 at 0.2702 0.8453 0.9934; neighbours 1 C at 2.27 Å, 10 Mg at 3.00–3.39 Å, 2 Y at 3.67–3.76 Å
Mg ×1 at 0.6704 0.5715 0.8534; neighbours 8 Mg at 3.09–3.34 Å, 2 Y at 3.33–3.44 Å
C ×1 at 0.6236 0.0643 0.3109; neighbours 5 Mg at 2.17–2.27 Å, 1 Y at 2.31 Å
Volume 178.3 Å³ per formula unit, formation energy 54 kJ/mol